## Mixtures of solids and their lowest-energy products at 0 K (calculated)

US3 + 3 Sr -> U + 3 SrS
Formation energies (eV): US3 -5.69; Sr 0.00; U 0.00; SrS -4.97.
ΔE = 1×(0.00) + 3×(-4.97) − 1×(-5.69) − 3×(0.00) = -9.22 ± 0.6 eV

2 Er2Se3 + 3 Rb -> Er + 3 RbErSe2
Formation energies (eV): Er2Se3 -10.80; Rb 0.00; Er 0.00; RbErSe2 -8.10.
ΔE = 1×(0.00) + 3×(-8.10) − 2×(-10.80) − 3×(0.00) = -2.70 ± 0.5 eV

AcI3 + 3 Pm -> Ac + 3 PmI
Formation energies (eV): AcI3 -6.641; Pm 0.000; Ac 0.000; PmI -2.223.
ΔE = 1×(0.000) + 3×(-2.223) − 1×(-6.641) − 3×(0.000) ≈ -0.03 ± 0.14 eV

Rb2S + Cr: no products of lower energy found

3 GeCl4 + 4 Al -> 3 Ge + 4 AlCl3
Formation energies (eV): GeCl4 -5.674; Al 0.000; Ge 0.000; AlCl3 -7.366.
ΔE = 3×(0.000) + 4×(-7.366) − 3×(-5.674) − 4×(0.000) ≈ -12.44 ± 0.4 eV

CF4 + TlF3: no products of lower energy found

TlI3 + SnI4: no products of lower energy found

ReCl4 + 4 Hg -> Re + 2 Hg2Cl2
Formation energies (eV): ReCl4 -3.54; Hg 0.00; Re 0.00; Hg2Cl2 -2.73.
ΔE = 1×(0.00) + 2×(-2.73) − 1×(-3.54) − 4×(0.00) = -1.92 ± 0.18 eV

WSe2 + Sc2Se3: no products of lower energy found

PrCl3 + TlCl: no products of lower energy found

---

KCl + Pr: no products of lower energy found
2 TbF3 + 9 Mg = 3 MgF2 + 2 Mg3Tb   -53 ± 30 kJ/mol

---

NaI + Cd: no products of lower energy found

PBr3 + ThBr4: no products of lower energy found

10 K2O + 4 Np = 18 K + 3 NpO2 + K2NpO4
Formation energies (kJ/mol): K2O -350.1; Np 0.0; K 0.0; NpO2 -1064.4; K2NpO4 -1818.4.
ΔE = 18×(0.0) + 3×(-1064.4) + 1×(-1818.4) − 10×(-350.1) − 4×(0.0) ≈ -1511 ± 60 kJ/mol

---

MgBr2 + ZrBr4: no products of lower energy found
AlCl3 + Rh: no products of lower energy found
BeCl2 + Ba -> Be + BaCl2   -87 ± 1.8 kcal/mol
NdCl3 + GdCl3: no products of lower energy found
RbI + Ce: no products of lower energy found
3 Al2O3 + 6 La -> 2 LaAl2 + La2O3 + 2 LaAlO3   -158 ± 10 kcal/mol
PbS + Cs2S: no products of lower energy found
GeI2 + SiI4: no products of lower energy found
ZrCl4 + VCl5: no products of lower energy found
Pm2O3 + V: no products of lower energy found